## Crystal structures (calculated, ±0.03 eV/atom)

Rb2O
Space group Pbca (No. 61), 24 atoms in the conventional cell
Cell: a = 6.612 Å, b = 13.354 Å, c = 6.857 Å
Rb ×8; neighbours 4 O at 2.82–2.92 Å
Rb ×8; neighbours 3 O at 2.73–2.93 Å
O ×8; neighbours 7 Rb at 2.73–2.93 Å
Volume 75.7 Å³ per formula unit, formation energy -1.093 eV/atom

Rb2O
Space group Cm (No. 8), 18 atoms in the conventional cell
Cell: a = 7.316 Å, b = 12.634 Å, c = 4.463 Å, β = 90.01 °
Rb ×2; neighbours 5 O at 2.94–3.26 Å
Rb ×4; neighbours 4 O at 2.72–2.96 Å
Rb ×4; neighbours 5 O at 2.93–3.28 Å
Rb ×2; neighbours 4 O at 2.72–2.96 Å
O ×4; neighbours 9 Rb at 2.72–3.28 Å
O ×2; neighbours 9 Rb at 2.93–2.96 Å
Volume 68.8 Å³ per formula unit, formation energy -1.086 eV/atom

RbReO3
Space group Pm-3m (No. 221), 5 atoms in the conventional cell
Cell: a = 3.925 Å
Rb ×1; neighbours 12 O at 2.78 Å
Re ×1; neighbours 6 O at 1.96 Å
O ×3; neighbours 2 Re at 1.96 Å, 4 Rb at 2.78 Å
Volume 60.5 Å³ per formula unit, formation energy -1.730 eV/atom
Same arrangement of atoms: TlUO3, AgSiO3, EuVO3, BaInO3

Rb2RuO4
Space group Pnma (No. 62), 28 atoms in the conventional cell
Cell: a = 8.051 Å, b = 6.162 Å, c = 10.924 Å
Rb ×4; neighbours 10 O at 2.77–3.44 Å
Rb ×4; neighbours 9 O at 2.83–3.38 Å
Ru ×4; neighbours 4 O at 1.76–1.78 Å
O ×4; neighbours 1 Ru at 1.78 Å, 5 Rb at 2.89–3.27 Å
O ×4; neighbours 1 Ru at 1.76 Å, 4 Rb at 2.77–3.38 Å
O ×8; neighbours 1 Ru at 1.77 Å, 5 Rb at 2.83–3.44 Å
Volume 135.5 Å³ per formula unit, formation energy -1.368 eV/atom